## Li3FeO4 polymorphs (computed, from a machine-learned potential, ±5 kJ/mol)

A) Fmm2, 68.4 Å³ per formula unit, energy above the lowest 85.2 kJ/mol
   Li: 6 O at 1.98–2.15 Å
   Li: 6 O at 2.07–2.24 Å
   Fe: 6 O at 1.74–2.44 Å
   O: 2 Fe at 1.74–2.44 Å, 4 Li at 1.98–2.11 Å
   O: 1 Fe at 1.75 Å, 5 Li at 2.05–2.24 Å
B) Cmmm, 63.9 Å³ per formula unit, energy above the lowest 47.1 kJ/mol
   Li: 6 O at 1.97–2.02 Å
   Li: 6 O at 2.13 Å
   Fe: 6 O at 1.79–1.91 Å
   O: 2 Fe at 1.91 Å, 4 Li at 1.97–2.13 Å
   O: 1 Fe at 1.79 Å, 5 Li at 2.02–2.13 Å
C) I-43m, 64.9 Å³ per formula unit, energy above the lowest 0.0 kJ/mol
   Li: 6 O at 2.02–2.17 Å
   Fe: 6 O at 1.76–1.99 Å
   O: 1 Fe at 1.76 Å, 5 Li at 2.02–2.17 Å
   O: 3 Fe at 1.99 Å, 3 Li at 2.14 Å